# Relaxed crystal structures (calculated, ±0.05 eV per atom)

MgAu2Al
Space group Fm-3m (No. 225), 16 atoms in the conventional cell
Cell: a = 6.388 Å
Mg ×4 at 0.5000 0.0000 0.0000; neighbours 8 Au at 2.77 Å, 6 Al at 3.19 Å
Al ×4 at 0.0000 0.0000 0.0000; neighbours 8 Au at 2.77 Å, 6 Mg at 3.19 Å
Au ×8 at 0.7500 0.7500 0.7500; neighbours 4 Mg at 2.77 Å, 4 Al at 2.77 Å, 6 Au at 3.19 Å
Volume 65.2 Å³ per formula unit, formation energy -1.75 eV per formula unit
Same arrangement of atoms: Nb2MoRu, Pd2AgPb, Li2PdPb, NbMo2Re

NdAuAl
Space group Pnma (No. 62), 12 atoms in the conventional cell
Cell: a = 7.408 Å, b = 4.534 Å, c = 7.672 Å
Nd ×4 at 0.5093 0.7500 0.1939; neighbours 6 Au at 3.07–3.45 Å, 6 Al at 3.15–3.39 Å, 6 Nd at 3.74–4.53 Å
Al ×4 at 0.6718 0.7500 0.5803; neighbours 4 Au at 2.64–2.78 Å, 6 Nd at 3.15–3.39 Å
Au ×4 at 0.7966 0.7500 0.9064; neighbours 4 Al at 2.64–2.78 Å, 6 Nd at 3.07–3.45 Å
Volume 64.4 Å³ per formula unit, formation energy -2.37 eV per formula unit